## Crystal structures (computed, ±0.03 eV per atom)

### Hg2SeO3
Space group P2_1/c (No. 14), 24 atoms in the conventional cell
Cell: a = 8.522 Å, b = 4.987 Å, c = 11.784 Å, β = 120.93 °
Hg ×4; neighbours 3 O at 2.21–2.50 Å, 1 Hg at 2.54 Å
Hg ×4; neighbours 3 O at 2.15–2.69 Å, 1 Hg at 2.54 Å
Se ×4; neighbours 3 O at 1.68–1.71 Å
O ×4; neighbours 1 Se at 1.71 Å, 2 Hg at 2.15–2.59 Å
O ×4; neighbours 1 Se at 1.71 Å, 2 Hg at 2.21–2.69 Å
O ×4; neighbours 1 Se at 1.68 Å, 2 Hg at 2.50 Å
Volume 107.4 Å³ per formula unit, formation energy -4.13 eV per formula unit

### Hg3Te2SeO10
Space group P2_1 (No. 4), 32 atoms in the conventional cell
Cell: a = 8.328 Å, b = 5.417 Å, c = 11.160 Å, β = 109.52 °
Hg ×2; neighbours 6 O at 2.04–2.69 Å
Hg ×2; neighbours 7 O at 2.19–2.77 Å
Hg ×2; neighbours 6 O at 2.23–2.57 Å
Te ×2; neighbours 3 O at 1.87–1.90 Å
Te ×2; neighbours 3 O at 1.88–1.90 Å
Se ×2; neighbours 4 O at 1.64 Å
O ×2; neighbours 1 Te at 1.90 Å, 3 Hg at 2.33–2.64 Å
O ×2; neighbours 1 Te at 1.87 Å, 2 Hg at 2.19–2.29 Å
O ×2; neighbours 1 Se at 1.64 Å, 1 Hg at 2.65 Å
O ×2; neighbours 1 Te at 1.90 Å, 3 Hg at 2.23–2.69 Å
O ×2; neighbours 1 Te at 1.88 Å, 2 Hg at 2.23–2.31 Å
O ×2; neighbours 1 Se at 1.65 Å, 2 Hg at 2.57–2.77 Å
O ×2; neighbours 1 Se at 1.65 Å, 1 Hg at 2.64 Å
O ×2; neighbours 1 Se at 1.64 Å, 1 Hg at 2.58 Å
O ×2; neighbours 1 Te at 1.88 Å, 2 Hg at 2.06–2.49 Å
O ×2; neighbours 1 Te at 1.87 Å, 2 Hg at 2.04–2.77 Å
Volume 237.2 Å³ per formula unit, formation energy -13.58 eV per formula unit

### Zn2Hg2Se2O9
Space group Cm (No. 8), 30 atoms in the conventional cell
Cell: a = 14.621 Å, b = 7.197 Å, c = 4.707 Å, β = 106.87 °
Zn ×4; neighbours 5 O at 1.92–2.30 Å
Hg ×2; neighbours 3 O at 2.24–2.65 Å, 1 Hg at 2.51 Å
Hg ×2; neighbours 1 O at 2.03 Å, 1 Hg at 2.51 Å
Se ×2; neighbours 4 O at 1.60–1.66 Å
Se ×2; neighbours 4 O at 1.63–1.66 Å
O ×2; neighbours 1 Se at 1.65 Å, 2 Zn at 2.18 Å
O ×2; neighbours 1 Se at 1.65 Å, 2 Zn at 2.30 Å
O ×4; neighbours 1 Se at 1.66 Å, 1 Zn at 2.00 Å, 1 Hg at 2.65 Å
O ×4; neighbours 1 Se at 1.63 Å, 1 Zn at 1.99 Å
O ×2; neighbours 1 Se at 1.66 Å, 1 Hg at 2.24 Å
O ×2; neighbours 2 Zn at 1.92 Å, 1 Hg at 2.03 Å
O ×2; neighbours 1 Se at 1.60 Å
Volume 237.0 Å³ per formula unit, formation energy -14.58 eV per formula unit

### Hg6Si2O7
Space group C2/m (No. 12), 30 atoms in the conventional cell
Cell: a = 11.740 Å, b = 7.578 Å, c = 5.984 Å, β = 111.43 °
Si ×4; neighbours 4 O at 1.61–1.64 Å
Hg ×8; neighbours 3 O at 2.14–2.57 Å, 1 Hg at 2.53 Å
Hg ×4; neighbours 3 O at 2.12–2.75 Å, 1 Hg at 2.53 Å
O ×2; neighbours 2 Si at 1.61 Å
O ×8; neighbours 1 Si at 1.63 Å, 3 Hg at 2.14–2.75 Å
O ×4; neighbours 1 Si at 1.64 Å, 3 Hg at 2.12–2.57 Å
Volume 247.8 Å³ per formula unit, formation energy -22.08 eV per formula unit

### SrHgO2
Space group R-3m (No. 166), 12 atoms in the conventional cell
Cell: a = 3.816 Å, c = 18.959 Å
Sr ×3; neighbours 6 O at 2.51 Å
Hg ×3; neighbours 2 O at 1.95 Å
O ×6; neighbours 1 Hg at 1.95 Å, 3 Sr at 2.51 Å
Volume 79.7 Å³ per formula unit, formation energy -7.66 eV per formula unit
Same arrangement of atoms: CaHgO2

### Hg3TeO6
Space group Ia-3d (No. 230), 160 atoms in the conventional cell
Cell: a = 13.381 Å
Hg ×48; neighbours 4 O at 2.11–2.36 Å
Te ×16; neighbours 6 O at 1.93 Å
O ×96; neighbours 1 Te at 1.93 Å, 2 Hg at 2.11–2.36 Å
Volume 149.7 Å³ per formula unit, formation energy -7.15 eV per formula unit

---

## Crystal structures (±0.7 kcal/mol per atom)

### HgTe2O6
Space group P2_1/c (No. 14), 36 atoms in the conventional cell
Cell: a = 6.311 Å, b = 11.917 Å, c = 7.845 Å, β = 117.09 °
Hg ×4 at 0.7396 0.9158 0.8170; neighbours 5 O at 2.11–2.49 Å
Te ×4 at 0.3247 0.1078 0.6867; neighbours 5 O at 1.82–2.03 Å
Te ×4 at 0.8348 0.2181 0.7758; neighbours 4 O at 1.87–2.40 Å
O ×4 at 0.6215 0.0910 0.6496; neighbours 2 Te at 1.97–2.03 Å, 1 Hg at 2.40 Å
O ×4 at 0.6080 0.4655 0.7132; neighbours 1 Te at 1.83 Å, 1 Hg at 2.18 Å
O ×4 at 0.8699 0.8747 0.5675; neighbours 1 Te at 1.82 Å, 1 Hg at 2.49 Å
O ×4 at 0.5217 0.7378 0.6896; neighbours 2 Te at 1.85–2.40 Å, 1 Hg at 2.48 Å
O ×4 at 0.0682 0.6658 0.4748; neighbours 1 Te at 1.87 Å, 1 Hg at 2.11 Å
O ×4 at 0.0878 0.1212 0.7761; neighbours 2 Te at 1.92–1.97 Å
Volume 131.3 Å³ per formula unit, formation energy −183 kcal/mol

### Hg2Te2O7
Space group C2/c (No. 15), 88 atoms in the conventional cell
Cell: a = 12.878 Å, b = 7.376 Å, c = 13.255 Å, β = 112.23 °
Hg ×4 at 0.2500 0.2500 0.5000; neighbours 4 O at 2.13–2.42 Å
Hg ×4 at 0.2500 0.2500 0.0000; neighbours 6 O at 2.13–2.64 Å
Hg ×4 at 0.5000 0.7275 0.7500; neighbours 4 O at 2.03–2.71 Å
Hg ×4 at 0.5000 0.2048 0.7500; neighbours 6 O at 2.27–2.44 Å
Te ×4 at 0.5000 0.5000 0.0000; neighbours 6 O at 1.90–1.94 Å
Te ×4 at 0.5000 0.0000 0.5000; neighbours 6 O at 1.90–1.96 Å
Te ×8 at 0.7721 0.9955 0.7455; neighbours 4 O at 1.89–2.15 Å
O ×8 at 0.9599 0.2491 0.9541; neighbours 2 Te at 1.94 Å
O ×8 at 0.8313 0.2060 0.7020; neighbours 1 Te at 1.91 Å, 2 Hg at 2.03–2.50 Å
O ×8 at 0.6429 0.0728 0.6049; neighbours 2 Te at 1.92–2.05 Å, 1 Hg at 2.64 Å
O ×8 at 0.8527 0.9761 0.9985; neighbours 1 Te at 1.90 Å, 2 Hg at 2.13–2.42 Å
O ×8 at 0.4437 0.5582 0.3471; neighbours 2 Te at 1.92–2.15 Å, 2 Hg at 2.44–2.71 Å
O ×8 at 0.3083 0.6965 0.1706; neighbours 1 Te at 1.89 Å, 2 Hg at 2.13–2.40 Å
O ×8 at 0.4312 0.9828 0.1038; neighbours 1 Te at 1.90 Å, 1 Hg at 2.27 Å
Volume 145.7 Å³ per formula unit, formation energy −231 kcal/mol

### Hg2TeO5
Space group Pna2_1 (No. 33), 32 atoms in the conventional cell
Cell: a = 7.301 Å, b = 5.828 Å, c = 9.922 Å
Hg ×4 at 0.2356 0.7265 0.8269; neighbours 4 O at 2.06–2.68 Å
Hg ×4 at 0.0227 0.7305 0.1658; neighbours 6 O at 2.15–2.75 Å
Te ×4 at 0.3651 0.7418 0.4975; neighbours 6 O at 1.89–1.97 Å
O ×4 at 0.3327 0.6492 0.3153; neighbours 1 Te at 1.90 Å, 3 Hg at 2.15–2.75 Å
O ×4 at 0.2172 0.9549 0.0613; neighbours 1 Te at 1.89 Å, 3 Hg at 2.19–2.69 Å
O ×4 at 0.1172 0.8763 0.4978; neighbours 2 Te at 1.96 Å
O ×4 at 0.4447 0.0429 0.4441; neighbours 1 Te at 1.92 Å, 2 Hg at 2.06–2.47 Å
O ×4 at 0.4112 0.8435 0.6801; neighbours 1 Te at 1.94 Å, 2 Hg at 2.06–2.31 Å
Volume 105.5 Å³ per formula unit, formation energy −152 kcal/mol

### Hg2Te2O7
Space group Aea2 (No. 41), 176 atoms in the conventional cell
Cell: a = 7.410 Å, b = 23.600 Å, c = 13.500 Å
Hg ×8 at 0.5239 0.2453 0.5203; neighbours 6 O at 2.11–2.73 Å
Hg ×8 at 0.9546 0.1287 0.3771; neighbours 6 O at 2.14–2.61 Å
Hg ×8 at 0.9509 0.3794 0.3677; neighbours 6 O at 2.26–2.68 Å
Hg ×4 at 0.0000 0.0000 0.7141; neighbours 6 O at 2.30–2.36 Å
Hg ×4 at 0.5000 0.0000 0.7082; neighbours 4 O at 2.02–2.78 Å
Te ×8 at 0.7390 0.2509 0.2854; neighbours 6 O at 1.89–1.97 Å
Te ×8 at 0.2504 0.4995 0.4564; neighbours 6 O at 1.89–1.96 Å
Te ×8 at 0.2486 0.1374 0.1087; neighbours 4 O at 1.89–2.09 Å
Te ×8 at 0.7553 0.1160 0.6336; neighbours 4 O at 1.87–2.15 Å
O ×8 at 0.7092 0.4262 0.5068; neighbours 2 Te at 1.90–2.06 Å
O ×8 at 0.6947 0.4670 0.8333; neighbours 1 Te at 1.89 Å, 2 Hg at 2.30–2.38 Å
O ×8 at 0.1858 0.3196 0.7292; neighbours 2 Te at 1.91–2.06 Å, 1 Hg at 2.56 Å
O ×8 at 0.4413 0.4165 0.2056; neighbours 1 Te at 1.91 Å, 2 Hg at 2.02–2.55 Å
O ×8 at 0.2733 0.4231 0.9119; neighbours 1 Te at 1.91 Å, 2 Hg at 2.14–2.37 Å
O ×8 at 0.7311 0.2201 0.9133; neighbours 1 Te at 1.89 Å, 3 Hg at 2.39–2.61 Å
O ×8 at 0.9455 0.3422 0.5220; neighbours 1 Te at 1.92 Å, 2 Hg at 2.14–2.26 Å
O ×8 at 0.7850 0.2780 0.6512; neighbours 2 Te at 1.93–2.09 Å, 2 Hg at 2.56–2.73 Å
O ×8 at 0.0467 0.4026 0.2133; neighbours 1 Te at 1.87 Å, 2 Hg at 2.27–2.33 Å
O ×4 at 0.0000 0.0000 0.4109; neighbours 2 Te at 1.95 Å, 1 Hg at 2.74 Å
O ×8 at 0.1940 0.4696 0.0859; neighbours 2 Te at 1.93–2.15 Å, 1 Hg at 2.36 Å
O ×8 at 0.9917 0.2770 0.2845; neighbours 2 Te at 1.95–1.97 Å, 1 Hg at 2.68 Å
O ×8 at 0.1917 0.1743 0.3316; neighbours 1 Te at 1.90 Å, 2 Hg at 2.15–2.35 Å
O ×4 at 0.5000 0.0000 0.5024; neighbours 2 Te at 1.96 Å, 1 Hg at 2.78 Å
O ×8 at 0.4531 0.1664 0.0426; neighbours 1 Te at 1.89 Å, 2 Hg at 2.11–2.50 Å
Volume 147.6 Å³ per formula unit, formation energy −231 kcal/mol

### Hg3TiO3
Space group Cm (No. 8), 14 atoms in the conventional cell
Cell: a = 5.278 Å, b = 5.253 Å, c = 9.117 Å, β = 106.79 °
Ti ×2 at 0.5785 0.5000 0.5475; neighbours 5 O at 1.77–1.97 Å
Hg ×2 at 0.4801 0.0000 0.3068; neighbours 4 O at 2.32–2.54 Å, 1 Hg at 2.60 Å
Hg ×2 at 0.0784 0.0000 0.0620; neighbours 2 Hg at 2.60–2.61 Å
Hg ×2 at 0.1058 0.5000 0.8665; neighbours 1 O at 2.15 Å, 1 Hg at 2.61 Å
O ×4 at 0.2842 0.2548 0.4850; neighbours 2 Ti at 1.91–1.97 Å, 2 Hg at 2.32–2.54 Å
O ×2 at 0.6880 0.5000 0.7503; neighbours 1 Ti at 1.77 Å, 1 Hg at 2.15 Å
Volume 121.0 Å³ per formula unit, formation energy −234 kcal/mol

### HgTiO3
Space group R3c (No. 161), 30 atoms in the conventional cell
Cell: a = 5.362 Å, c = 13.607 Å
Ti ×6 at 0.3333 0.6667 0.6740; neighbours 6 O at 1.89–2.07 Å
Hg ×6 at 0.0000 0.0000 0.7550; neighbours 6 O at 2.22–2.68 Å
O ×18 at 0.0001 0.4142 0.7459; neighbours 2 Ti at 1.89–2.07 Å, 2 Hg at 2.22–2.68 Å
Volume 56.5 Å³ per formula unit, formation energy −244 kcal/mol

### Hg2VO4
Space group P2_1/c (No. 14), 56 atoms in the conventional cell
Cell: a = 3.658 Å, b = 16.470 Å, c = 14.620 Å, β = 104.44 °
V ×4 at 0.8731 0.8283 0.8706; neighbours 5 O at 1.64–1.96 Å
V ×4 at 0.3833 0.6775 0.8816; neighbours 5 O at 1.64–1.97 Å
Hg ×4 at 0.1496 0.6811 0.1258; neighbours 1 O at 2.11 Å, 1 Hg at 2.55 Å
Hg ×2 at 0.0000 0.0000 0.5000; neighbours 2 O at 2.00 Å
Hg ×2 at 0.5000 0.5000 0.5000; neighbours 6 O at 2.09–2.56 Å
Hg ×4 at 0.2566 0.4942 0.2515; neighbours 4 O at 2.02–2.60 Å
Hg ×4 at 0.0569 0.8348 0.1231; neighbours 4 O at 2.25–2.62 Å, 1 Hg at 2.55 Å
O ×4 at 0.7739 0.6244 0.2686; neighbours 1 V at 1.64 Å
O ×4 at 0.8757 0.7909 0.3741; neighbours 3 V at 1.90–1.96 Å
O ×4 at 0.9566 0.6021 0.4570; neighbours 1 V at 1.68 Å, 3 Hg at 2.56–2.58 Å
O ×4 at 0.1703 0.5529 0.1266; neighbours 3 Hg at 2.00–2.11 Å
O ×4 at 0.7084 0.3899 0.2063; neighbours 1 V at 1.67 Å, 3 Hg at 2.58–2.60 Å
O ×4 at 0.3817 0.7030 0.3797; neighbours 3 V at 1.90–1.97 Å
O ×4 at 0.4857 0.8718 0.4826; neighbours 1 V at 1.64 Å
O ×4 at 0.3748 0.4318 0.3758; neighbours 4 Hg at 2.04–2.62 Å
Volume 106.6 Å³ per formula unit, formation energy −230 kcal/mol

### HgVO3
Space group P-1 (No. 2), 10 atoms in the conventional cell
Cell: a = 3.579 Å, b = 4.719 Å, c = 8.568 Å, α = 88.12 °, β = 78.88 °, γ = 89.57 °
V ×2 at 0.1941 0.3812 0.1352; neighbours 5 O at 1.61–1.99 Å
Hg ×2 at 0.2827 0.1875 0.5724; neighbours 2 O at 2.10–2.67 Å, 1 Hg at 2.54 Å
O ×2 at 0.0860 0.4860 0.3311; neighbours 1 V at 1.74 Å, 2 Hg at 2.10–2.67 Å
O ×2 at 0.1931 0.0412 0.1492; neighbours 1 V at 1.61 Å
O ×2 at 0.7092 0.4856 0.0915; neighbours 3 V at 1.88–1.99 Å
Volume 71.0 Å³ per formula unit, formation energy −206 kcal/mol